Crystal structures (calculated, ±0.05 eV/atom)

### K2NaAlP2
Space group Ibam (No. 72), 24 atoms in the conventional cell
Cell: a = 6.554 Å, b = 14.432 Å, c = 6.250 Å
K ×8 at 0.2634 0.6768 0.0000; neighbours 5 P at 3.26–3.73 Å, 2 Na at 3.37 Å, 2 Al at 3.45 Å, 8 K at 3.78–4.66 Å
Na ×4 at 0.5000 0.5000 0.7500; neighbours 4 P at 2.85 Å, 2 Na at 3.12 Å, 2 Al at 3.28 Å, 4 K at 3.37 Å
Al ×4 at 0.5000 0.0000 0.7500; neighbours 4 P at 2.43 Å, 2 Na at 3.28 Å, 4 K at 3.45 Å
P ×8 at 0.6987 0.9076 0.5000; neighbours 2 Al at 2.43 Å, 2 Na at 2.85 Å, 5 K at 3.26–3.73 Å
Volume 147.8 Å³ per formula unit, formation energy -0.674 eV/atom

---

### HgO
Space group P2_1/m (No. 11), 8 atoms in the conventional cell
Cell: a = 3.529 Å, b = 5.500 Å, c = 6.573 Å, β = 90.20 °
Hg ×2 at 0.7540 0.2500 0.3845; neighbours 2 O at 2.03 Å
Hg ×2 at 0.7448 0.2500 0.8845; neighbours 2 O at 2.03 Å
O ×2 at 0.9132 0.7500 0.3627; neighbours 2 Hg at 2.03 Å
O ×2 at 0.4117 0.2500 0.1363; neighbours 2 Hg at 2.03 Å
Volume 31.9 Å³ per formula unit, formation energy -0.465 eV/atom

---

### LiVP4O12
Space group P1 (No. 1), 36 atoms in the conventional cell
Cell: a = 7.545 Å, b = 8.351 Å, c = 8.421 Å, α = 113.16 °, β = 98.16 °, γ = 97.06 °
Li ×1 at 0.7741 0.1757 0.4917; neighbours 3 O at 1.84–2.04 Å
Li ×1 at 0.2730 0.4757 0.1792; neighbours 4 O at 1.83–2.46 Å
V ×1 at 0.2287 0.1235 0.8642; neighbours 6 O at 1.95–2.05 Å
V ×1 at 0.7385 0.8671 0.1263; neighbours 6 O at 1.95–2.04 Å
P ×1 at 0.3105 0.7983 0.9576; neighbours 4 O at 1.48–1.58 Å
P ×1 at 0.1482 0.4234 0.7579; neighbours 4 O at 1.46–1.59 Å
P ×1 at 0.3943 0.2337 0.5832; neighbours 4 O at 1.46–1.60 Å
P ×1 at 0.8088 0.9521 0.7939; neighbours 4 O at 1.48–1.59 Å
P ×1 at 0.1564 0.0673 0.2156; neighbours 4 O at 1.49–1.59 Å
P ×1 at 0.6545 0.2124 0.0588; neighbours 4 O at 1.49–1.59 Å
P ×1 at 0.8976 0.5810 0.2348; neighbours 4 O at 1.46–1.59 Å
P ×1 at 0.6484 0.7563 0.4200; neighbours 4 O at 1.46–1.60 Å
O ×1 at 0.3046 0.1890 0.3825; neighbours 2 P at 1.55–1.60 Å
O ×1 at 0.1741 0.3611 0.9054; neighbours 1 P at 1.52 Å, 1 V at 1.98 Å, 1 Li at 2.10 Å
O ×1 at 0.9768 0.0037 0.7364; neighbours 1 P at 1.49 Å, 1 V at 1.97 Å
O ×1 at 0.1545 0.6302 0.8504; neighbours 2 P at 1.57 Å
O ×1 at 0.2995 0.0996 0.6355; neighbours 1 P at 1.50 Å, 1 V at 2.01 Å
O ×1 at 0.8225 0.8536 0.9068; neighbours 1 P at 1.48 Å, 1 V at 2.00 Å
O ×1 at 0.3138 0.9089 0.8550; neighbours 1 P at 1.49 Å, 1 V at 1.95 Å
O ×1 at 0.3313 0.4175 0.6835; neighbours 2 P at 1.59 Å
O ×1 at 0.9869 0.3372 0.6159; neighbours 1 P at 1.46 Å, 1 Li at 1.84 Å
O ×1 at 0.5920 0.2660 0.6010; neighbours 1 P at 1.46 Å, 1 Li at 1.84 Å
O ×1 at 0.7300 0.1260 0.8842; neighbours 2 P at 1.59 Å
O ×1 at 0.6534 0.8401 0.6256; neighbours 2 P at 1.57 Å
O ×1 at 0.9832 0.0147 0.2647; neighbours 1 P at 1.49 Å, 1 V at 2.00 Å
O ×1 at 0.8316 0.6769 0.4143; neighbours 2 P at 1.59 Å
O ×1 at 0.4885 0.6143 0.3274; neighbours 1 P at 1.46 Å, 1 Li at 1.83 Å
O ×1 at 0.6533 0.0934 0.1538; neighbours 1 P at 1.50 Å, 1 V at 2.01 Å
O ×1 at 0.4827 0.7426 0.0037; neighbours 1 P at 1.48 Å, 1 V at 1.99 Å
O ×1 at 0.1486 0.1613 0.0965; neighbours 1 P at 1.50 Å, 1 V at 2.05 Å, 1 Li at 2.46 Å
O ×1 at 0.6784 0.9085 0.3660; neighbours 1 P at 1.51 Å, 1 V at 2.04 Å, 1 Li at 2.04 Å
O ×1 at 0.8041 0.3790 0.1769; neighbours 2 P at 1.55–1.59 Å
O ×1 at 0.4788 0.2623 0.0105; neighbours 1 P at 1.49 Å, 1 V at 2.03 Å
O ×1 at 0.8096 0.6437 0.1033; neighbours 1 P at 1.51 Å, 1 V at 1.95 Å
O ×1 at 0.2383 0.8933 0.1322; neighbours 2 P at 1.58 Å
O ×1 at 0.0947 0.5942 0.2691; neighbours 1 P at 1.46 Å, 1 Li at 1.84 Å
Volume 236.8 Å³ per formula unit, formation energy -2.499 eV/atom

---

### MgNi2La2O6
Space group C2/m (No. 12), 22 atoms in the conventional cell
Cell: a = 10.581 Å, b = 5.280 Å, c = 5.051 Å, β = 109.03 °
La ×4 at 0.2993 0.5000 0.7960; neighbours 9 O at 2.31–3.29 Å
Mg ×2 at 0.0000 0.5000 0.5000; neighbours 6 O at 1.96–2.19 Å
Ni ×2 at 0.0000 0.5000 0.0000; neighbours 6 O at 1.99–2.12 Å
Ni ×2 at 0.0000 0.0000 0.5000; neighbours 4 O at 1.91 Å
O ×8 at 0.4160 0.7420 0.2177; neighbours 2 Ni at 1.91–2.12 Å, 1 Mg at 1.96 Å, 3 La at 2.45–3.29 Å
O ×4 at 0.1659 0.5000 0.3307; neighbours 1 Ni at 1.99 Å, 1 Mg at 2.19 Å, 3 La at 2.31–2.77 Å
Volume 133.4 Å³ per formula unit, formation energy −2.543 eV/atom

---

### NaCaH18PSO12
Space group P2_13 (No. 198), 136 atoms in the conventional cell
Cell: a = 10.695 Å
Na ×4 at 0.1867 0.6867 0.8133; neighbours 6 O at 2.41–2.46 Å
Ca ×4 at 0.9381 0.9381 0.9381; neighbours 9 O at 2.45–2.75 Å
P ×4 at 0.9412 0.4412 0.0588; neighbours 3 O at 1.53 Å, 1 S at 2.05 Å
H ×12 at 0.9166 0.9301 0.6558; neighbours 1 O at 0.98 Å
H ×12 at 0.7766 0.9455 0.6933; neighbours 1 O at 0.97 Å
H ×12 at 0.1119 0.9020 0.6941; neighbours 1 O at 0.98 Å
H ×12 at 0.2038 0.9683 0.7866; neighbours 1 O at 0.97 Å
H ×12 at 0.0141 0.2198 0.9235; neighbours 1 O at 0.99 Å
H ×12 at 0.1341 0.1407 0.8993; neighbours 1 O at 0.97 Å
S ×4 at 0.8306 0.3306 0.1694; neighbours 1 P at 2.05 Å
O ×12 at 0.0614 0.4717 0.1304; neighbours 1 P at 1.53 Å
O ×12 at 0.8611 0.9645 0.7207; neighbours 2 H at 0.97 Å, 1 Na at 2.46 Å, 1 Ca at 2.48 Å
O ×12 at 0.1397 0.9048 0.7816; neighbours 2 H at 0.97–0.98 Å, 1 Na at 2.41 Å, 1 Ca at 2.75 Å
O ×12 at 0.0432 0.1369 0.8952; neighbours 2 H at 0.97 Å, 1 Ca at 2.45 Å
Volume 305.8 Å³ per formula unit, formation energy −1.419 eV/atom
Same arrangement of atoms: NaSrH18PSO12

---

### IrPtN5Br4Cl
Space group P2_1/c (No. 14), 48 atoms in the conventional cell
Cell: a = 6.818 Å, b = 15.211 Å, c = 12.102 Å, β = 123.67 °
Ir ×4 at 0.8409 0.1385 0.1711; neighbours 5 N at 1.83–2.14 Å, 1 Cl at 2.38 Å, 3 Br at 2.84–3.18 Å
Pt ×4 at 0.2446 0.2826 0.1615; neighbours 1 N at 1.85 Å, 3 Br at 2.43–2.47 Å
Br ×4 at 0.1721 0.0241 0.1735; neighbours 2 N at 1.75 Å, 1 Ir at 2.84 Å
Br ×4 at 0.5397 0.2407 0.9004; neighbours 1 N at 1.88 Å, 1 Pt at 2.47 Å, 1 Ir at 3.15 Å
Br ×4 at 0.0614 0.2416 0.9283; neighbours 1 N at 1.88 Å, 1 Pt at 2.45 Å, 1 Ir at 3.18 Å
Br ×4 at 0.5367 0.3617 0.1453; neighbours 1 Pt at 2.43 Å
N ×4 at 0.5330 0.1626 0.0190; neighbours 1 Br at 1.88 Å, 1 Ir at 1.91 Å
N ×4 at 0.8363 0.3280 0.8219; neighbours 1 Br at 1.88 Å, 1 Ir at 1.91 Å
N ×4 at 0.9053 0.0678 0.0420; neighbours 1 Br at 1.75 Å, 1 Ir at 2.13 Å
N ×4 at 0.1691 0.4272 0.8034; neighbours 1 Br at 1.75 Å, 1 Ir at 2.14 Å
N ×4 at 0.0015 0.2334 0.1670; neighbours 1 Ir at 1.83 Å, 1 Pt at 1.85 Å
Cl ×4 at 0.3313 0.5072 0.3126; neighbours 1 Ir at 2.38 Å
Volume 261.1 Å³ per formula unit, formation energy 1.292 eV/atom

---

### Be3Mn
Space group Pm-3m (No. 221), 4 atoms in the conventional cell
Cell: a = 3.255 Å
Mn ×1 at 0.5000 0.5000 0.5000; neighbours 12 Be at 2.30 Å, 6 Mn at 3.25 Å
Be ×3 at 0.5000 0.0000 0.0000; neighbours 4 Mn at 2.30 Å, 8 Be at 2.30 Å
Volume 34.5 Å³ per formula unit, formation energy −0.140 eV/atom
Same arrangement of atoms: MoCo3, URu3, TiCo3, HfRu3